## Crystal structures (calculated, machine-learned potential, ±0.03 eV/atom)

PNF2
Space group Pnma (No. 62), 48 atoms in the conventional cell
Cell: a = 6.743 Å, b = 11.960 Å, c = 8.479 Å
P ×8 at 0.6675 0.6358 0.0947; neighbours 2 F at 1.52 Å, 2 N at 1.57 Å
P ×4 at 0.6209 0.2500 0.0626; neighbours 2 F at 1.52 Å, 2 N at 1.56 Å
N ×8 at 0.5225 0.1371 0.0119; neighbours 2 P at 1.56 Å
N ×4 at 0.2588 0.7500 0.3500; neighbours 2 P at 1.57 Å
F ×8 at 0.1302 0.9369 0.2605; neighbours 1 P at 1.52 Å
F ×4 at 0.8519 0.7500 0.7423; neighbours 1 P at 1.53 Å
F ×4 at 0.6606 0.7500 0.5164; neighbours 1 P at 1.52 Å
F ×8 at 0.1719 0.0663 0.9847; neighbours 1 P at 1.52 Å
Volume 57.0 Å³ per formula unit, formation energy -1.881 eV/atom

PNF2
Space group P2_1/c (No. 14), 80 atoms in the conventional cell
Cell: a = 7.344 Å, b = 14.306 Å, c = 11.748 Å, β = 114.11 °
P ×4 at 0.4567 0.6395 0.0534; neighbours 2 F at 1.53 Å, 2 N at 1.55 Å
P ×4 at 0.9924 0.7670 0.1724; neighbours 2 F at 1.53 Å, 2 N at 1.55 Å
P ×4 at 0.5947 0.5606 0.3002; neighbours 2 F at 1.53 Å, 2 N at 1.55 Å
P ×4 at 0.0071 0.3933 0.6778; neighbours 2 F at 1.53 Å, 2 N at 1.54 Å
P ×4 at 0.2372 0.1567 0.5383; neighbours 2 F at 1.52 Å, 2 N at 1.55 Å
N ×4 at 0.0777 0.2695 0.9637; neighbours 2 P at 1.55 Å
N ×4 at 0.6316 0.8922 0.5200; neighbours 2 P at 1.56 Å
N ×4 at 0.0387 0.2908 0.7254; neighbours 2 P at 1.55 Å
N ×4 at 0.5507 0.1058 0.3237; neighbours 2 P at 1.55 Å
N ×4 at 0.1776 0.4463 0.6608; neighbours 2 P at 1.54 Å
F ×4 at 0.1008 0.1372 0.8292; neighbours 1 P at 1.53 Å
F ×4 at 0.7418 0.1130 0.5527; neighbours 1 P at 1.53 Å
F ×4 at 0.4790 0.5381 0.6921; neighbours 1 P at 1.53 Å
F ×4 at 0.5531 0.6066 0.4050; neighbours 1 P at 1.53 Å
F ×4 at 0.8256 0.3977 0.5530; neighbours 1 P at 1.53 Å
F ×4 at 0.6330 0.7006 0.8355; neighbours 1 P at 1.53 Å
F ×4 at 0.5637 0.2536 0.9541; neighbours 1 P at 1.54 Å
F ×4 at 0.0707 0.9532 0.7431; neighbours 1 P at 1.54 Å
F ×4 at 0.2107 0.7040 0.7142; neighbours 1 P at 1.53 Å
F ×4 at 0.1365 0.0793 0.5803; neighbours 1 P at 1.52 Å
Volume 56.3 Å³ per formula unit, formation energy -1.883 eV/atom

PNF2
Space group Cmc2_1 (No. 36), 16 atoms in the conventional cell
Cell: a = 8.512 Å, b = 5.244 Å, c = 4.899 Å
P ×4 at 0.5000 0.1410 0.4963; neighbours 2 F at 1.53 Å, 2 N at 1.55 Å
N ×4 at 0.5000 0.0971 0.8095; neighbours 2 P at 1.55 Å
F ×8 at 0.6368 0.6799 0.9276; neighbours 1 P at 1.53 Å
Volume 54.7 Å³ per formula unit, formation energy -1.887 eV/atom

P4N6SF6
Space group P2_1/c (No. 14), 136 atoms in the conventional cell
Cell: a = 9.207 Å, b = 11.312 Å, c = 19.350 Å, β = 102.32 °
P ×4 at 0.1024 0.0312 0.6449; neighbours 1 F at 1.53 Å, 3 N at 1.57–1.67 Å
P ×4 at 0.6966 0.7114 0.8616; neighbours 1 F at 1.53 Å, 3 N at 1.57–1.67 Å
P ×4 at 0.2079 0.2194 0.8654; neighbours 2 F at 1.53 Å, 2 N at 1.55 Å
P ×4 at 0.1637 0.8699 0.8478; neighbours 1 F at 1.53 Å, 3 N at 1.57–1.67 Å
P ×4 at 0.6866 0.3568 0.8671; neighbours 2 F at 1.53 Å, 2 N at 1.54–1.56 Å
P ×4 at 0.0320 0.5462 0.6250; neighbours 2 F at 1.53 Å, 2 N at 1.55 Å
P ×4 at 0.3908 0.0306 0.8452; neighbours 1 F at 1.53 Å, 3 N at 1.57–1.67 Å
P ×4 at 0.4709 0.5513 0.8790; neighbours 2 F at 1.53 Å, 2 N at 1.54–1.56 Å
S ×4 at 0.4247 0.8609 0.9537; neighbours 2 N at 1.53 Å
S ×4 at 0.9557 0.6929 0.9681; neighbours 2 N at 1.53 Å
N ×4 at 0.0030 0.5855 0.9297; neighbours 1 S at 1.54 Å, 1 P at 1.67 Å
N ×4 at 0.7334 0.3173 0.5770; neighbours 1 S at 1.53 Å, 1 P at 1.67 Å
N ×4 at 0.7775 0.8763 0.3197; neighbours 2 P at 1.57 Å
N ×4 at 0.0823 0.1482 0.8879; neighbours 2 P at 1.55 Å
N ×4 at 0.2572 0.9510 0.8080; neighbours 2 P at 1.57 Å
N ×4 at 0.4602 0.3233 0.1249; neighbours 2 P at 1.56 Å
N ×4 at 0.1936 0.2530 0.5622; neighbours 1 S at 1.53 Å, 1 P at 1.67 Å
N ×4 at 0.9877 0.0833 0.1384; neighbours 2 P at 1.56 Å
N ×4 at 0.8472 0.4028 0.8694; neighbours 2 P at 1.56 Å
N ×4 at 0.5124 0.0357 0.0823; neighbours 1 S at 1.54 Å, 1 P at 1.67 Å
N ×4 at 0.4368 0.9371 0.6164; neighbours 2 P at 1.54 Å
N ×4 at 0.3606 0.1623 0.8630; neighbours 2 P at 1.56 Å
F ×4 at 0.8527 0.7137 0.2034; neighbours 1 P at 1.53 Å
F ×4 at 0.5038 0.0347 0.7976; neighbours 1 P at 1.53 Å
F ×4 at 0.3717 0.7908 0.7023; neighbours 1 P at 1.53 Å
F ×4 at 0.8339 0.4189 0.3173; neighbours 1 P at 1.53 Å
F ×4 at 0.8936 0.0440 0.9386; neighbours 1 P at 1.53 Å
F ×4 at 0.7580 0.6749 0.0841; neighbours 1 P at 1.53 Å
F ×4 at 0.3329 0.5403 0.8194; neighbours 1 P at 1.53 Å
F ×4 at 0.6043 0.4466 0.0576; neighbours 1 P at 1.53 Å
F ×4 at 0.6722 0.6722 0.3206; neighbours 1 P at 1.53 Å
F ×4 at 0.1256 0.7435 0.3045; neighbours 1 P at 1.53 Å
F ×4 at 0.2959 0.7477 0.0815; neighbours 1 P at 1.53 Å
F ×4 at 0.0118 0.5190 0.8086; neighbours 1 P at 1.53 Å
Volume 246.1 Å³ per formula unit, formation energy -1.262 eV/atom